## Mixtures of solids and their lowest-energy products at 0 K (calculated)

Bi2Te3 + 3 Mn -> 2 Bi + 3 MnTe
Formation energies (eV): Bi2Te3 −0.861; Mn 0.000; Bi 0.000; MnTe −1.183.
ΔE = 2×(0.000) + 3×(−1.183) − 1×(−0.861) − 3×(0.000) ≈ −2.69 ± 0.3 eV

Mn3N2 + 3 Ca3N2 -> Mn + Ca3MnN3 + Ca6MnN5
Formation energies (eV): Mn3N2 −1.763; Ca3N2 −4.216; Mn 0.000; Ca3MnN3 −6.101; Ca6MnN5 −10.559.
ΔE = 1×(0.000) + 1×(−6.101) + 1×(−10.559) − 1×(−1.763) − 3×(−4.216) ≈ −2.25 ± 1.7 eV

BeF2 + NdF3: no products of lower energy found

SiCl4 + W: no products of lower energy found

K2Te + Hf: no products of lower energy found

TmCl3 + Rh: no products of lower energy found

BiF3 + Au: no products of lower energy found

TiTe2 + MnTe: no products of lower energy found

In2O3 + 2 Al -> 2 In + Al2O3
Formation energies (eV): In2O3 −9.62; Al 0.00; In 0.00; Al2O3 −17.46.
ΔE = 2×(0.00) + 1×(−17.46) − 1×(−9.62) − 2×(0.00) = −7.84 ± 0.14 eV

RbI + Be: no products of lower energy found